## Crystal structure (calculated, ±3 kJ/mol per atom)

Rh2Ge3S3
Space group R-3 (No. 148), 96 atoms in the conventional cell
Cell: a = 11.651 Å, c = 14.339 Å
Ge ×18 at 0.4865 0.3161 0.1723
Ge ×18 at 0.0563 0.4572 0.1018
Rh ×6 at 0.3333 0.6667 0.4155
Rh ×18 at 0.1681 0.8339 0.0804
S ×18 at 0.7872 0.0711 0.0717
S ×18 at 0.5224 0.6928 0.3331
Volume 140.5 Å³ per formula unit, formation energy −479 kJ/mol
Same arrangement of atoms: Co2Ge3S3, Rh2Ge3Se3, Ir2Ge3Se3, Co2Ge3Se3


## Crystal structures (±0.05 eV/atom)

Sc4Rh7Ge6
Space group Im-3m (No. 229), 34 atoms in the conventional cell
Cell: a = 8.076 Å
Sc ×8 at 0.2500 0.2500 0.7500; neighbours 8 Rh at 2.86–3.50 Å, 6 Ge at 2.90 Å, 6 Sc at 4.04 Å
Ge ×12 at 0.0000 0.3140 0.0000; neighbours 5 Rh at 2.52–2.54 Å, 4 Sc at 2.90 Å
Rh ×12 at 0.0000 0.2500 0.5000; neighbours 4 Ge at 2.52 Å, 4 Rh at 2.86 Å, 4 Sc at 2.86 Å
Rh ×2 at 0.0000 0.0000 0.0000; neighbours 6 Ge at 2.54 Å, 8 Sc at 3.50 Å
Volume 263.4 Å³ per formula unit, formation energy -0.985 eV/atom
Same arrangement of atoms: Lu4Os7Ge6, U4Tc7Si6, Dy4Ir7Ge6, Sc4Ir7Si6

---

ScRhGe
Space group P-62m (No. 189), 9 atoms in the conventional cell
Cell: a = 6.648 Å, c = 3.800 Å
Sc ×3 at 0.0000 0.4184 0.5000; neighbours 5 Ge at 2.75–2.78 Å, 6 Rh at 2.94–3.08 Å, 6 Sc at 3.45–3.80 Å
Ge ×2 at 0.3333 0.6667 0.0000; neighbours 3 Rh at 2.56 Å, 6 Sc at 2.75 Å
Ge ×1 at 0.0000 0.0000 0.5000; neighbours 6 Rh at 2.50 Å, 3 Sc at 2.78 Å
Rh ×3 at 0.0000 0.7557 0.0000; neighbours 4 Ge at 2.50–2.56 Å, 2 Rh at 2.81 Å, 6 Sc at 2.94–3.08 Å
Volume 48.5 Å³ per formula unit, formation energy -1.044 eV/atom
Same arrangement of atoms: LuAgSn, LaIrSn, HoCuAl, MnPdGe

---

Rh2Ge3Se3
Space group R-3 (No. 148), 96 atoms in the conventional cell
Cell: a = 12.015 Å, c = 14.791 Å
Ge ×18 at 0.1743 0.1636 0.1611; neighbours 2 Rh at 2.38–2.40 Å, 2 Se at 2.50–2.65 Å
Ge ×18 at 0.6083 0.7298 0.2275; neighbours 2 Rh at 2.38 Å, 2 Se at 2.50–2.64 Å
Rh ×6 at 0.3333 0.6667 0.9140; neighbours 3 Ge at 2.40 Å, 3 Se at 2.47 Å
Rh ×18 at 0.4970 0.9988 0.2498; neighbours 3 Ge at 2.38–2.40 Å, 3 Se at 2.48–2.51 Å
Se ×18 at 0.8798 0.6164 0.2631; neighbours 2 Rh at 2.48–2.50 Å, 2 Ge at 2.50–2.65 Å
Se ×18 at 0.1462 0.5037 0.0002; neighbours 2 Rh at 2.47–2.51 Å, 2 Ge at 2.50–2.64 Å
Volume 154.1 Å³ per formula unit, formation energy -0.566 eV/atom
Same arrangement of atoms: Ir2Sn3Te3, Co2Ge3S3, Rh2Ge3S3, Co2Ge3Se3

---

SmRhGe
Space group Pnma (No. 62), 12 atoms in the conventional cell
Cell: a = 7.099 Å, b = 4.350 Å, c = 7.363 Å
Sm ×4 at 0.9940 0.2500 0.1886; neighbours 6 Rh at 2.99–3.45 Å, 6 Ge at 3.04–3.37 Å, 6 Sm at 3.53–4.35 Å
Ge ×4 at 0.2964 0.2500 0.8956; neighbours 4 Rh at 2.52–2.62 Å, 6 Sm at 3.04–3.37 Å
Rh ×4 at 0.6499 0.2500 0.9303; neighbours 4 Ge at 2.52–2.62 Å, 6 Sm at 2.99–3.45 Å, 2 Rh at 3.21 Å
Volume 56.8 Å³ per formula unit, formation energy -0.997 eV/atom

---

SmRh5Ge3
Space group P6_3/m (No. 176), 54 atoms in the conventional cell
Cell: a = 15.764 Å, c = 3.922 Å
Sm ×6 at 0.3932 0.0998 0.2500; neighbours 6 Ge at 3.07–3.13 Å, 12 Rh at 3.10–3.71 Å, 2 Sm at 3.92 Å
Ge ×6 at 0.2375 0.6818 0.2500; neighbours 6 Rh at 2.44–2.57 Å, 2 Ge at 2.84 Å, 2 Sm at 3.09 Å
Ge ×6 at 0.1173 0.8690 0.2500; neighbours 7 Rh at 2.39–2.59 Å, 2 Sm at 3.13 Å
Ge ×6 at 0.4301 0.3698 0.2500; neighbours 7 Rh at 2.42–2.52 Å, 2 Sm at 3.07 Å
Rh ×6 at 0.2612 0.8488 0.2500; neighbours 4 Ge at 2.44–2.52 Å, 5 Rh at 2.77–2.92 Å, 3 Sm at 3.10–3.43 Å
Rh ×6 at 0.0746 0.5368 0.2500; neighbours 4 Ge at 2.43–2.52 Å, 5 Rh at 2.77–2.90 Å, 3 Sm at 3.18–3.43 Å
Rh ×6 at 0.1301 0.0268 0.2500; neighbours 3 Ge at 2.39–2.59 Å, 9 Rh at 2.71–3.25 Å, 1 Sm at 3.71 Å
Rh ×6 at 0.5704 0.3466 0.2500; neighbours 5 Ge at 2.42–2.57 Å, 6 Rh at 2.83–2.92 Å, 2 Sm at 3.47–3.55 Å
Rh ×6 at 0.2683 0.2221 0.2500; neighbours 4 Ge at 2.40–2.48 Å, 5 Rh at 2.74–2.99 Å, 3 Sm at 3.20–3.38 Å
Volume 140.7 Å³ per formula unit, formation energy -0.777 eV/atom
Same arrangement of atoms: ZrCo5Si3

---

SmRh6Ge4
Space group P-6m2 (No. 187), 11 atoms in the conventional cell
Cell: a = 7.114 Å, c = 3.816 Å
Sm ×1 at 0.0000 0.0000 0.0000; neighbours 6 Ge at 3.09 Å, 12 Rh at 3.11–3.58 Å, 2 Sm at 3.82 Å
Ge ×1 at 0.6667 0.3333 0.0000; neighbours 9 Rh at 2.47–2.52 Å
Ge ×3 at 0.1975 0.8025 0.5000; neighbours 6 Rh at 2.45–2.53 Å, 2 Sm at 3.09 Å
Rh ×3 at 0.4666 0.5334 0.0000; neighbours 5 Ge at 2.47–2.53 Å, 6 Rh at 2.84–2.89 Å, 2 Sm at 3.58 Å
Rh ×3 at 0.8002 0.1998 0.5000; neighbours 4 Ge at 2.45–2.52 Å, 6 Rh at 2.85–2.89 Å, 2 Sm at 3.11 Å
Volume 167.2 Å³ per formula unit, formation energy -0.802 eV/atom

---

SmRh2Ge2
Space group I4/mmm (No. 139), 10 atoms in the conventional cell
Cell: a = 4.112 Å, c = 10.293 Å
Sm ×2 at 0.5000 0.5000 0.5000; neighbours 10 Ge at 3.17–3.88 Å, 8 Rh at 3.29 Å, 4 Sm at 4.11 Å
Ge ×4 at 0.0000 0.0000 0.6232; neighbours 4 Rh at 2.44 Å, 1 Ge at 2.54 Å, 5 Sm at 3.17–3.88 Å
Rh ×4 at 0.5000 0.0000 0.7500; neighbours 4 Ge at 2.44 Å, 4 Rh at 2.91 Å, 4 Sm at 3.29 Å
Volume 87.0 Å³ per formula unit, formation energy -0.977 eV/atom
Same arrangement of atoms: CeNi2P2, NpFe2Si2, TbCo2Ge2, YIr2Si2

---

Sm2Rh3Ge5
Space group C2/c (No. 15), 40 atoms in the conventional cell
Cell: a = 11.375 Å, b = 12.075 Å, c = 5.854 Å, β = 118.82 °
Sm ×8 at 0.2310 0.6361 0.7357; neighbours 10 Ge at 3.00–3.35 Å, 7 Rh at 3.15–3.60 Å, 4 Sm at 4.00–4.40 Å
Ge ×8 at 0.6671 0.4028 0.6682; neighbours 3 Rh at 2.40–2.54 Å, 2 Ge at 2.64 Å, 4 Sm at 3.00–3.28 Å
Ge ×4 at 0.0000 0.2103 0.7500; neighbours 3 Rh at 2.41–2.52 Å, 2 Ge at 2.64 Å, 4 Sm at 3.15–3.35 Å
Ge ×4 at 0.0000 0.5102 0.7500; neighbours 4 Rh at 2.44–2.48 Å, 4 Sm at 3.07–3.30 Å
Ge ×4 at 0.0000 0.7768 0.7500; neighbours 3 Rh at 2.52–2.72 Å, 2 Ge at 2.65 Å, 4 Sm at 3.16–3.26 Å
Rh ×8 at 0.9015 0.3586 0.8774; neighbours 5 Ge at 2.40–2.52 Å, 5 Sm at 3.15–3.60 Å, 1 Rh at 3.24 Å
Rh ×4 at 0.0000 0.0020 0.7500; neighbours 6 Ge at 2.48–2.72 Å, 2 Rh at 2.93 Å, 4 Sm at 3.43–3.51 Å
Volume 176.1 Å³ per formula unit, formation energy -0.886 eV/atom